Relaxed crystal structures (computed, ±0.07 eV per atom)

### UH14N4O8
Space group Pbca (No. 61), 108 atoms in the conventional cell
Cell: a = 6.447 Å, b = 11.097 Å, c = 12.225 Å
U ×4 at 0.5000 0.5000 0.0000; neighbours 6 O at 1.82–2.45 Å, 2 N at 2.42 Å
H ×8 at 0.2400 0.6538 0.2560; neighbours 1 O at 0.98 Å
H ×8 at 0.3585 0.7183 0.1591; neighbours 1 O at 0.98 Å
H ×8 at 0.5296 0.7466 0.8900; neighbours 1 N at 1.02 Å
H ×8 at 0.2920 0.7489 0.9486; neighbours 1 N at 1.03 Å
H ×8 at 0.8198 0.3616 0.2143; neighbours 1 N at 1.04 Å
H ×8 at 0.9751 0.4816 0.2342; neighbours 1 N at 1.04 Å
H ×8 at 0.9361 0.4329 0.1083; neighbours 1 N at 1.02 Å
N ×8 at 0.4322 0.7054 0.9442; neighbours 2 H at 1.02 Å, 1 O at 1.41 Å, 1 U at 2.42 Å
N ×8 at 0.8650 0.4443 0.1825; neighbours 3 H at 1.02 Å, 1 O at 1.41 Å
O ×8 at 0.2496 0.4943 0.0684; neighbours 1 U at 1.82 Å
O ×8 at 0.5251 0.7011 0.0489; neighbours 1 N at 1.41 Å, 1 U at 2.32 Å
O ×8 at 0.6915 0.5200 0.1720; neighbours 1 N at 1.41 Å, 1 U at 2.45 Å
O ×8 at 0.2616 0.7316 0.2198; neighbours 2 H at 0.98 Å
Volume 218.7 Å³ per formula unit, formation energy -23.80 eV per formula unit

---

### UH4N2O10
Space group P2_1/c (No. 14), 68 atoms in the conventional cell
Cell: a = 13.469 Å, b = 8.325 Å, c = 6.960 Å, β = 100.81 °
U ×2 at 0.5000 0.5000 0.0000; neighbours 8 O at 1.76–2.52 Å
U ×2 at 0.0000 0.0000 0.0000; neighbours 8 O at 1.77–2.49 Å
H ×4 at 0.3217 0.5409 0.6621; neighbours 1 O at 0.97 Å
H ×4 at 0.4131 0.5601 0.5582; neighbours 1 O at 0.97 Å
H ×4 at 0.1530 0.7125 0.1081; neighbours 1 O at 0.98 Å
H ×4 at 0.0591 0.6522 0.9593; neighbours 1 O at 0.97 Å
N ×4 at 0.3287 0.5812 0.1900; neighbours 3 O at 1.22–1.27 Å
N ×4 at 0.8108 0.8209 0.8835; neighbours 3 O at 1.20–1.28 Å
O ×4 at 0.5385 0.7023 0.0217; neighbours 1 U at 1.76 Å
O ×4 at 0.4138 0.5369 0.2878; neighbours 1 N at 1.27 Å, 1 U at 2.52 Å
O ×4 at 0.2598 0.6219 0.2697; neighbours 1 N at 1.22 Å
O ×4 at 0.3217 0.5806 0.0070; neighbours 1 N at 1.26 Å, 1 U at 2.50 Å
O ×4 at 0.3928 0.5707 0.6845; neighbours 2 H at 0.97 Å, 1 U at 2.46 Å
O ×4 at 0.9973 0.9936 0.2538; neighbours 1 U at 1.77 Å
O ×4 at 0.8134 0.9747 0.8907; neighbours 1 N at 1.28 Å, 1 U at 2.49 Å
O ×4 at 0.7351 0.7477 0.8184; neighbours 1 N at 1.20 Å
O ×4 at 0.8951 0.7541 0.9508; neighbours 1 N at 1.27 Å, 1 U at 2.47 Å
O ×4 at 0.0932 0.7481 0.0164; neighbours 2 H at 0.97 Å, 1 U at 2.44 Å
Volume 191.6 Å³ per formula unit, formation energy -21.57 eV per formula unit